Crystal structures (computed, from a machine-learned potential, ±1.2 kcal/mol per atom)

### CdCuVO4
Space group Cmcm (No. 63), 28 atoms in the conventional cell
Cell: a = 5.917 Å, b = 9.006 Å, c = 6.525 Å
V ×4 at 0.5000 0.1360 0.7500; neighbours 4 O at 1.70–1.75 Å
Cd ×4 at 0.0000 0.0000 0.5000; neighbours 6 O at 2.26–2.32 Å
Cu ×4 at 0.5000 0.8109 0.7500; neighbours 4 O at 1.92–2.34 Å
O ×8 at 0.5000 0.2431 0.5352; neighbours 1 V at 1.70 Å, 1 Cu at 1.92 Å, 1 Cd at 2.32 Å
O ×8 at 0.2636 0.0192 0.7500; neighbours 1 V at 1.75 Å, 2 Cd at 2.26 Å, 1 Cu at 2.34 Å
Volume 86.9 Å³ per formula unit, formation energy -283 kcal/mol

### Cu2Cd3P10
Space group R3m (No. 160), 45 atoms in the conventional cell
Cell: a = 7.408 Å, c = 18.012 Å
Cd ×9 at 0.4601 0.9201 0.1359; neighbours 3 P at 2.54–2.62 Å, 2 Cd at 2.82 Å, 1 Cu at 2.98 Å
Cu ×3 at 0.3333 0.6667 0.6648; neighbours 4 P at 2.32 Å
Cu ×3 at 0.3333 0.6667 0.2746; neighbours 3 P at 2.34 Å, 3 Cd at 2.98 Å
P ×9 at 0.1663 0.8337 0.3264; neighbours 2 P at 2.20 Å, 1 Cu at 2.34 Å, 1 Cd at 2.62 Å
P ×9 at 0.1742 0.8258 0.8362; neighbours 2 P at 2.18 Å, 2 Cd at 2.54 Å
P ×9 at 0.1719 0.3437 0.9572; neighbours 3 P at 2.18–2.20 Å, 1 Cu at 2.32 Å
P ×3 at 0.3333 0.6667 0.7936; neighbours 3 P at 2.18 Å, 1 Cu at 2.32 Å
Volume 285.4 Å³ per formula unit, formation energy -58 kcal/mol

### Pd2CuCd
Space group P4/mmm (No. 123), 4 atoms in the conventional cell
Cell: a = 4.155 Å, c = 3.430 Å
Cd ×1 at 0.0000 0.0000 0.5000; neighbours 8 Pd at 2.69 Å, 4 Cu at 2.94 Å, 2 Cd at 3.43 Å
Cu ×1 at 0.5000 0.5000 0.5000; neighbours 8 Pd at 2.69 Å, 4 Cd at 2.94 Å
Pd ×2 at 0.0000 0.5000 0.0000; neighbours 4 Cu at 2.69 Å, 4 Cd at 2.69 Å, 6 Pd at 2.94–3.43 Å
Volume 59.2 Å³ per formula unit, formation energy -30 kcal/mol
Same arrangement of atoms: Hf2MoIn

### PrCuCd
Space group P-62m (No. 189), 9 atoms in the conventional cell
Cell: a = 7.511 Å, c = 4.047 Å
Pr ×3 at 0.4146 0.0000 0.0000; neighbours 5 Cu at 3.03–3.11 Å, 6 Cd at 3.26–3.38 Å, 6 Pr at 3.92–4.05 Å
Cd ×3 at 0.7556 0.0000 0.5000; neighbours 4 Cu at 2.73–2.90 Å, 2 Cd at 3.18 Å, 6 Pr at 3.26–3.38 Å
Cu ×2 at 0.3333 0.6667 0.5000; neighbours 3 Cd at 2.90 Å, 6 Pr at 3.03 Å
Cu ×1 at 0.0000 0.0000 0.0000; neighbours 6 Cd at 2.73 Å, 3 Pr at 3.11 Å
Volume 65.9 Å³ per formula unit, formation energy -21 kcal/mol
Same arrangement of atoms: MnRhAs, ErCuAl, NdNiIn, CoNiAs

### RhCu2Cd
Space group I4/mmm (No. 139), 8 atoms in the conventional cell
Cell: a = 3.980 Å, c = 7.019 Å
Cd ×2 at 0.5000 0.5000 0.5000; neighbours 8 Cu at 2.65 Å, 6 Rh at 2.81–3.51 Å
Cu ×4 at 0.0000 0.5000 0.2500; neighbours 4 Rh at 2.65 Å, 4 Cd at 2.65 Å, 4 Cu at 2.81 Å
Rh ×2 at 0.5000 0.5000 0.0000; neighbours 8 Cu at 2.65 Å, 6 Cd at 2.81–3.51 Å
Volume 55.6 Å³ per formula unit, formation energy -2 kcal/mol

### CdCu2SiS4
Space group Pmn2_1 (No. 31), 16 atoms in the conventional cell
Cell: a = 7.582 Å, b = 6.451 Å, c = 6.232 Å
Cd ×2 at 0.0000 0.6519 0.1246; neighbours 4 S at 2.51–2.54 Å
Cu ×4 at 0.2525 0.1771 0.1311; neighbours 4 S at 2.30–2.34 Å
Si ×2 at 0.5000 0.6805 0.1228; neighbours 4 S at 2.13 Å
S ×2 at 0.5000 0.3631 0.0293; neighbours 1 Si at 2.13 Å, 2 Cu at 2.32 Å, 1 Cd at 2.52 Å
S ×2 at 0.5000 0.7055 0.4637; neighbours 1 Si at 2.13 Å, 2 Cu at 2.31 Å, 1 Cd at 2.51 Å
S ×4 at 0.7756 0.1609 0.4987; neighbours 1 Si at 2.13 Å, 2 Cu at 2.30–2.34 Å, 1 Cd at 2.54 Å
Volume 152.4 Å³ per formula unit, formation energy -128 kcal/mol


Crystal structure (±0.03 eV per atom)

CdCu2SnSe4
Space group I-42m (No. 121), 16 atoms in the conventional cell
Cell: a = 5.814 Å, c = 11.377 Å
Cd ×2 at 0.0000 0.0000 0.5000; neighbours 4 Se at 2.63 Å
Cu ×4 at 0.5000 0.0000 0.2500; neighbours 4 Se at 2.42 Å
Sn ×2 at 0.5000 0.5000 0.5000; neighbours 4 Se at 2.54 Å
Se ×8 at 0.7568 0.7568 0.1380; neighbours 2 Cu at 2.42 Å, 1 Sn at 2.54 Å, 1 Cd at 2.63 Å
Volume 192.3 Å³ per formula unit, formation energy -4.00 eV per formula unit